Relaxed crystal structure (calculated, ±0.03 eV/atom)

### Li2CrP2O8
Space group P2_1 (No. 4), 52 atoms in the conventional cell
Cell: a = 4.716 Å, b = 16.463 Å, c = 7.467 Å, β = 98.94 °
Li ×2 at 0.0492 0.8740 0.6305; neighbours 4 O at 1.88–1.97 Å
Li ×2 at 0.3651 0.6098 0.3389; neighbours 4 O at 1.84–2.03 Å
Li ×2 at 0.6372 0.9440 0.8522; neighbours 4 O at 1.84–2.20 Å
Li ×2 at 0.7430 0.6807 0.0845; neighbours 4 O at 1.83–2.15 Å
Cr ×2 at 0.0340 0.3675 0.7657; neighbours 6 O at 1.84–1.97 Å
Cr ×2 at 0.5530 0.1346 0.2741; neighbours 6 O at 1.80–1.98 Å
P ×2 at 0.3974 0.8003 0.9826; neighbours 4 O at 1.49–1.57 Å
P ×2 at 0.8805 0.7062 0.4799; neighbours 4 O at 1.50–1.56 Å
P ×2 at 0.9825 0.0457 0.0545; neighbours 4 O at 1.49–1.56 Å
P ×2 at 0.5201 0.9563 0.4414; neighbours 4 O at 1.49–1.55 Å
O ×2 at 0.7018 0.9344 0.6167; neighbours 1 P at 1.49 Å, 2 Li at 1.84–1.91 Å
O ×2 at 0.2744 0.0896 0.0753; neighbours 1 P at 1.54 Å, 1 Li at 1.91 Å, 1 Cr at 1.97 Å
O ×2 at 0.6448 0.2135 0.0920; neighbours 1 P at 1.53 Å, 1 Cr at 1.98 Å, 1 Li at 2.15 Å
O ×2 at 0.7410 0.6983 0.6549; neighbours 1 P at 1.56 Å, 1 Cr at 1.88 Å
O ×2 at 0.7220 0.6600 0.3224; neighbours 1 P at 1.50 Å, 2 Li at 1.83–1.90 Å
O ×2 at 0.1579 0.5728 0.7793; neighbours 1 P at 1.56 Å, 1 Cr at 1.80 Å
O ×2 at 0.8990 0.7969 0.4369; neighbours 1 P at 1.53 Å, 1 Li at 1.97 Å, 1 Cr at 1.97 Å
O ×2 at 0.2004 0.5652 0.1217; neighbours 1 P at 1.49 Å, 2 Li at 1.84–2.13 Å
O ×2 at 0.9855 0.4528 0.9347; neighbours 1 P at 1.54 Å, 1 Cr at 1.93 Å, 1 Li at 2.20 Å
O ×2 at 0.2197 0.9170 0.4246; neighbours 1 P at 1.54 Å, 1 Cr at 1.89 Å, 1 Li at 1.97 Å
O ×2 at 0.3471 0.4276 0.7244; neighbours 1 P at 1.55 Å, 1 Cr at 1.84 Å
O ×2 at 0.7512 0.3050 0.8435; neighbours 1 P at 1.57 Å, 1 Cr at 1.85 Å
O ×2 at 0.8053 0.1753 0.4771; neighbours 1 P at 1.55 Å, 1 Cr at 1.90 Å, 1 Li at 2.01 Å
O ×2 at 0.3124 0.8659 0.8464; neighbours 1 P at 1.49 Å, 2 Li at 1.88–2.00 Å
O ×2 at 0.7234 0.8046 0.0555; neighbours 1 P at 1.55 Å, 1 Cr at 1.92 Å, 1 Li at 2.05 Å
O ×2 at 0.4725 0.0488 0.4320; neighbours 1 P at 1.54 Å, 1 Cr at 1.91 Å, 1 Li at 2.03 Å
Volume 143.2 Å³ per formula unit, formation energy -2.410 eV/atom

Relaxed crystal structures (±1.2 kcal/mol per atom)

### Li2Cr3P4O14
Space group P-1 (No. 2), 46 atoms in the conventional cell
Cell: a = 5.370 Å, b = 6.364 Å, c = 16.157 Å, α = 92.49 °, β = 96.68 °, γ = 109.37 °
Li ×2 at 0.9342 0.1926 0.0151; neighbours 4 O at 1.91–2.15 Å
Li ×2 at 0.5898 0.7340 0.8854; neighbours 4 O at 1.93–2.33 Å
Cr ×2 at 0.8998 0.3651 0.8292; neighbours 5 O at 1.99–2.37 Å
Cr ×2 at 0.7800 0.7198 0.5919; neighbours 5 O at 1.99–2.38 Å
Cr ×2 at 0.5769 0.0346 0.3329; neighbours 5 O at 2.02–2.35 Å
P ×2 at 0.9711 0.0962 0.1940; neighbours 4 O at 1.50–1.60 Å
P ×2 at 0.6953 0.5806 0.3207; neighbours 4 O at 1.49–1.60 Å
P ×2 at 0.8573 0.2267 0.5473; neighbours 4 O at 1.49–1.59 Å
P ×2 at 0.4188 0.2485 0.9271; neighbours 4 O at 1.50–1.62 Å
O ×2 at 0.4773 0.2846 0.7084; neighbours 1 P at 1.51 Å, 1 Cr at 2.02 Å
O ×2 at 0.2812 0.9771 0.4068; neighbours 1 P at 1.54 Å, 2 Cr at 2.04–2.06 Å
O ×2 at 0.8368 0.6882 0.4127; neighbours 2 P at 1.59 Å
O ×2 at 0.7194 0.3023 0.9383; neighbours 1 P at 1.52 Å, 1 Li at 1.91 Å, 1 Cr at 2.10 Å
O ×2 at 0.0777 0.8603 0.7182; neighbours 1 P at 1.50 Å, 2 Cr at 2.04–2.38 Å
O ×2 at 0.7343 0.4034 0.5568; neighbours 1 P at 1.49 Å, 1 Cr at 1.99 Å
O ×2 at 0.9353 0.6959 0.8545; neighbours 1 P at 1.54 Å, 2 Li at 2.06–2.15 Å, 1 Cr at 2.07 Å
O ×2 at 0.8748 0.1598 0.4574; neighbours 1 P at 1.52 Å, 2 Cr at 2.03–2.35 Å
O ×2 at 0.8371 0.0289 0.8156; neighbours 1 P at 1.51 Å, 1 Cr at 2.05 Å, 1 Li at 2.33 Å
O ×2 at 0.3395 0.4407 0.8975; neighbours 1 P at 1.50 Å, 1 Li at 1.94 Å, 1 Cr at 2.37 Å
O ×2 at 0.7202 0.8545 1.0000; neighbours 1 P at 1.52 Å, 3 Li at 1.93–2.06 Å
O ×2 at 0.5196 0.3424 0.3349; neighbours 1 P at 1.54 Å, 2 Cr at 2.05–2.08 Å
O ×2 at 0.6812 0.9555 0.1459; neighbours 2 P at 1.60–1.62 Å
O ×2 at 0.0909 0.4217 0.7298; neighbours 1 P at 1.49 Å, 1 Cr at 1.99 Å
Volume 257.7 Å³ per formula unit, formation energy -1294 kcal/mol

### FeH4S2O10
Space group P-1 (No. 2), 34 atoms in the conventional cell
Cell: a = 5.397 Å, b = 7.574 Å, c = 9.866 Å, α = 70.10 °, β = 84.02 °, γ = 72.49 °
Fe ×2 at 0.0002 0.7559 0.7657; neighbours 6 O at 1.93–2.07 Å
H ×2 at 0.4139 0.4742 0.7555; neighbours 1 O at 0.99 Å
H ×2 at 0.2570 0.5373 0.6121; neighbours 1 O at 0.97 Å
H ×2 at 0.2966 0.9282 0.1685; neighbours 1 O at 0.98 Å
H ×2 at 0.2730 0.1271 0.0472; neighbours 1 O at 0.98 Å
S ×2 at 0.8428 0.3604 0.9047; neighbours 4 O at 1.44–1.50 Å
S ×2 at 0.8290 0.8507 0.4308; neighbours 4 O at 1.45–1.48 Å
O ×2 at 0.1041 0.2474 0.8857; neighbours 1 S at 1.44 Å
O ×2 at 0.2936 0.5847 0.6849; neighbours 2 H at 0.97–0.99 Å, 1 Fe at 2.01 Å
O ×2 at 0.0593 0.6882 0.4220; neighbours 1 S at 1.48 Å
O ×2 at 0.6428 0.2934 0.8655; neighbours 1 S at 1.46 Å
O ×2 at 0.6329 0.7540 0.4218; neighbours 1 S at 1.48 Å
O ×2 at 0.1998 0.6442 0.9414; neighbours 1 S at 1.50 Å, 1 Fe at 1.93 Å
O ×2 at 0.7961 0.5714 0.8158; neighbours 1 S at 1.50 Å, 1 Fe at 1.94 Å
O ×2 at 0.8152 0.8882 0.5676; neighbours 1 S at 1.46 Å, 1 Fe at 2.07 Å
O ×2 at 0.8106 0.0291 0.3104; neighbours 1 S at 1.45 Å, 1 Fe at 2.07 Å
O ×2 at 0.2824 0.0661 0.1527; neighbours 2 H at 0.98 Å, 1 Fe at 2.01 Å
Volume 180.8 Å³ per formula unit, formation energy -500 kcal/mol

### Mg2CoNb2O8
Space group C2/c (No. 15), 52 atoms in the conventional cell
Cell: a = 18.789 Å, b = 5.911 Å, c = 5.121 Å, β = 90.22 °
Mg ×8 at 0.7715 0.3575 0.2468; neighbours 6 O at 1.97–2.39 Å
Nb ×8 at 0.6153 0.3325 0.2535; neighbours 6 O at 1.81–2.34 Å
Co ×4 at 0.5000 0.8498 0.2500; neighbours 6 O at 2.07–2.13 Å
O ×8 at 0.5698 0.3878 0.9181; neighbours 2 Nb at 1.94–2.04 Å, 1 Co at 2.10 Å
O ×8 at 0.5588 0.1244 0.4103; neighbours 1 Nb at 1.81 Å, 2 Co at 2.07–2.13 Å
O ×8 at 0.6864 0.3977 0.5437; neighbours 3 Mg at 2.01–2.39 Å, 2 Nb at 2.03–2.34 Å
O ×8 at 0.6907 0.8554 0.6162; neighbours 1 Nb at 1.94 Å, 3 Mg at 1.97–2.08 Å
Volume 142.2 Å³ per formula unit, formation energy -817 kcal/mol

### Tb2S2F
Space group I4/mmm (No. 139), 10 atoms in the conventional cell
Cell: a = 3.879 Å, c = 14.558 Å
Tb ×4 at 0.0000 0.0000 0.6504; neighbours 1 F at 2.19 Å, 5 S at 2.74–2.81 Å
S ×4 at 0.0000 0.0000 0.8436; neighbours 5 Tb at 2.74–2.81 Å
F ×2 at 0.5000 0.5000 0.0000; neighbours 2 Tb at 2.19 Å
Volume 109.5 Å³ per formula unit, formation energy -324 kcal/mol
Same arrangement of atoms: ZnCd2N2, Dy2S2F, Ca2PdN2, Y2S2F

### PrYO2
Space group R-3m (No. 166), 12 atoms in the conventional cell
Cell: a = 3.405 Å, c = 17.667 Å
Pr ×3 at 0.3333 0.6667 0.1667; neighbours 6 O at 2.63 Å
Y ×3 at 0.6667 0.3333 0.3333; neighbours 6 O at 2.30 Å
O ×6 at 0.0000 0.0000 0.2658; neighbours 3 Y at 2.30 Å, 3 Pr at 2.63 Å
Volume 59.1 Å³ per formula unit, formation energy -292 kcal/mol
Same arrangement of atoms: KSmS2

### CdH14C8N2O6
Space group Pbcn (No. 60), 124 atoms in the conventional cell
Cell: a = 15.232 Å, b = 7.727 Å, c = 10.417 Å
Cd ×4 at 0.0000 0.3304 0.7500; neighbours 6 O at 2.26–2.29 Å
H ×8 at 0.9184 0.0138 0.6223; neighbours 1 C at 1.09 Å
H ×8 at 0.8495 0.7977 0.5400; neighbours 1 C at 1.09 Å
H ×8 at 0.8278 0.6300 0.6528; neighbours 1 C at 1.09 Å
H ×8 at 0.7413 0.7686 0.6006; neighbours 1 C at 1.09 Å
H ×8 at 0.8039 0.9452 0.9183; neighbours 1 C at 1.09 Å
H ×8 at 0.7128 0.8588 0.8326; neighbours 1 C at 1.09 Å
H ×8 at 0.8003 0.7205 0.8832; neighbours 1 C at 1.09 Å
C ×8 at 0.9563 0.4518 0.4819; neighbours 2 O at 1.25 Å, 1 C at 1.57 Å
C ×8 at 0.8876 0.0058 0.7171; neighbours 1 H at 1.09 Å, 1 O at 1.25 Å, 1 N at 1.32 Å
C ×8 at 0.8110 0.7618 0.6241; neighbours 3 H at 1.09 Å, 1 N at 1.45 Å
C ×8 at 0.7833 0.8490 0.8486; neighbours 3 H at 1.09 Å, 1 N at 1.45 Å
N ×8 at 0.8297 0.8798 0.7290; neighbours 3 C at 1.32–1.45 Å
O ×8 at 0.9236 0.3528 0.5645; neighbours 1 C at 1.25 Å, 1 Cd at 2.26 Å
O ×8 at 0.0754 0.5199 0.6269; neighbours 1 C at 1.25 Å, 1 Cd at 2.26 Å
O ×8 at 0.9067 0.1101 0.8043; neighbours 1 C at 1.25 Å, 1 Cd at 2.29 Å
Volume 306.5 Å³ per formula unit, formation energy -386 kcal/mol

### MoFeSi
Space group Amm2 (No. 38), 24 atoms in the conventional cell
Cell: a = 7.473 Å, b = 4.788 Å, c = 8.308 Å
Fe ×4 at 0.2423 0.5000 0.5019; neighbours 4 Si at 2.29–2.36 Å, 2 Fe at 2.40 Å, 6 Mo at 2.79–2.82 Å
Fe ×4 at 0.5000 0.2560 0.9118; neighbours 4 Fe at 2.34–2.45 Å, 2 Si at 2.35–2.44 Å, 6 Mo at 2.75–2.82 Å
Si ×2 at 0.5000 0.5000 0.6661; neighbours 6 Fe at 2.35–2.44 Å, 6 Mo at 2.77–2.79 Å
Si ×4 at 0.0000 0.2465 0.5861; neighbours 2 Fe at 2.29 Å, 4 Si at 2.36–2.43 Å, 6 Mo at 2.67–2.76 Å
Si ×2 at 0.0000 0.0000 0.8332; neighbours 2 Fe at 2.29 Å, 4 Si at 2.37–2.43 Å, 6 Mo at 2.68–2.74 Å
Mo ×4 at 0.3081 0.0000 0.6674; neighbours 5 Si at 2.67–2.79 Å, 7 Fe at 2.77–2.82 Å, 4 Mo at 2.87–2.94 Å
Mo ×4 at 0.1787 0.5000 0.8331; neighbours 4 Mo at 2.67–2.94 Å, 7 Si at 2.73–2.77 Å, 5 Fe at 2.75–2.82 Å
Volume 37.2 Å³ per formula unit, formation energy -16 kcal/mol

### Li2VO3F
Space group P1 (No. 1), 28 atoms in the conventional cell
Cell: a = 5.540 Å, b = 7.618 Å, c = 7.796 Å, α = 82.30 °, β = 70.76 °, γ = 76.22 °
Li ×1 at 0.2394 0.9426 0.7837; neighbours 4 O at 1.92–2.01 Å
Li ×1 at 0.0568 0.2788 0.7901; neighbours 4 O at 2.00–2.32 Å, 2 F at 2.16–2.19 Å
Li ×1 at 0.7266 0.6059 0.4896; neighbours 1 F at 1.91 Å, 3 O at 1.91–2.00 Å
Li ×1 at 0.3162 0.5358 0.3914; neighbours 2 F at 1.90 Å, 3 O at 2.04–2.23 Å
Li ×1 at 0.1331 0.2429 0.4449; neighbours 2 F at 1.78–1.91 Å, 2 O at 1.95–1.97 Å
Li ×1 at 0.9272 0.6754 0.6920; neighbours 2 F at 1.81–1.88 Å, 2 O at 1.88–1.98 Å
Li ×1 at 0.6930 0.7518 0.0801; neighbours 1 F at 1.79 Å, 3 O at 1.91–2.04 Å
Li ×1 at 0.5161 0.1632 0.9675; neighbours 3 O at 1.96–2.08 Å, 1 F at 2.11 Å
V ×1 at 0.3958 0.5485 0.9361; neighbours 4 O at 1.90–1.99 Å, 2 F at 1.99–2.08 Å
V ×1 at 0.7555 0.0627 0.5923; neighbours 4 O at 1.69–1.93 Å, 1 V at 2.73 Å
V ×1 at 0.9795 0.9160 0.2610; neighbours 6 O at 1.89–2.11 Å, 1 V at 2.73 Å
V ×1 at 0.7912 0.3285 0.1658; neighbours 4 O at 1.66–2.40 Å, 2 F at 1.96–2.05 Å
O ×1 at 0.6860 0.3642 0.9576; neighbours 2 V at 1.86–1.90 Å, 2 Li at 1.96–2.04 Å
O ×1 at 0.4131 0.5567 0.6794; neighbours 1 O at 1.49 Å, 1 Li at 1.95 Å, 1 V at 1.97 Å
O ×1 at 0.4484 0.1248 0.7396; neighbours 1 V at 1.71 Å, 3 Li at 1.94–2.14 Å
O ×1 at 0.3317 0.7963 0.2221; neighbours 1 O at 1.51 Å, 1 V at 1.89 Å, 2 Li at 1.91–2.23 Å
O ×1 at 0.0025 0.0870 0.6628; neighbours 1 V at 1.69 Å, 3 Li at 1.92–2.00 Å
O ×1 at 0.8063 0.8335 0.5003; neighbours 2 V at 1.89 Å, 2 Li at 1.91–1.98 Å
O ×1 at 0.8985 0.1616 0.3484; neighbours 3 V at 1.93–1.98 Å, 1 Li at 1.95 Å
O ×1 at 0.2079 0.6619 0.1722; neighbours 1 O at 1.51 Å, 2 V at 1.99–2.11 Å, 1 Li at 2.04 Å
O ×1 at 0.1948 0.6980 0.7815; neighbours 1 O at 1.49 Å, 2 Li at 1.88–1.94 Å, 1 V at 1.98 Å
O ×1 at 0.7389 0.5272 0.2514; neighbours 1 V at 1.66 Å, 3 Li at 2.00–2.22 Å
O ×1 at 0.7550 0.9871 0.1005; neighbours 1 O at 1.49 Å, 2 Li at 1.94–2.08 Å, 1 V at 1.98 Å
O ×1 at 0.0061 0.0506 0.0192; neighbours 1 O at 1.49 Å, 2 V at 2.00–2.40 Å, 2 Li at 2.01–2.32 Å
F ×1 at 0.6254 0.7275 0.8756; neighbours 2 Li at 1.79 Å, 1 V at 1.99 Å
F ×1 at 0.1617 0.3572 0.0126; neighbours 2 V at 2.05–2.08 Å, 2 Li at 2.11–2.19 Å
F ×1 at 0.4363 0.2977 0.3054; neighbours 2 Li at 1.78–1.91 Å, 1 V at 1.96 Å
F ×1 at 0.0147 0.4659 0.5624; neighbours 5 Li at 1.88–2.16 Å
Volume 75.3 Å³ per formula unit, formation energy -360 kcal/mol

Cr2P3O12 polymorphs (±11 kJ/mol)

A) P-1, 196.0 Å³ per formula unit, relative energy 10.7 kJ/mol; a = 8.077 Å, b = 8.140 Å, c = 8.164 Å, α = 61.9 °, β = 62.2 °, γ = 60.3 °
   Cr: 6 O at 1.81–2.15 Å
   P: 4 O at 1.49–1.74 Å
   O: 1 P at 1.49–1.74 Å, 1 Cr at 1.81–2.15 Å, 0 to 1 O at 1.48 Å
B) P2_1/c, 193.2 Å³ per formula unit, relative energy 0.0 kJ/mol; a = 8.103 Å, b = 8.403 Å, c = 13.933 Å, β = 125.5 °
   Cr: 6 O at 1.74–1.92 Å
   P: 4 O at 1.50–1.60 Å
   O: 1 P at 1.50–1.60 Å, 1 Cr at 1.74–1.92 Å
C) P-1, 210.1 Å³ per formula unit, relative energy 736.8 kJ/mol; a = 6.819 Å, b = 7.671 Å, c = 9.066 Å, α = 96.9 °, β = 102.4 °, γ = 111.5 °
   Cr: 4 to 6 O at 1.57–2.08 Å
   P: 3 to 4 O at 1.48–1.69 Å
   O: 0 to 2 P at 1.48–1.69 Å, 0 to 2 Cr at 1.57–2.08 Å, 0 to 1 O at 1.48 Å
D) P1, 202.5 Å³ per formula unit, relative energy 8.3 kJ/mol; a = 8.115 Å, b = 8.123 Å, c = 8.436 Å, α = 118.0 °, β = 90.3 °, γ = 119.7 °
   Cr: 6 O at 1.75–1.93 Å
   P: 4 O at 1.50–1.59 Å
   O: 1 P at 1.50–1.59 Å, 1 Cr at 1.75–1.93 Å
E) P-1, 203.4 Å³ per formula unit, relative energy 5.9 kJ/mol; a = 8.083 Å, b = 8.136 Å, c = 8.414 Å, α = 61.9 °, β = 62.8 °, γ = 60.7 °
   Cr: 6 O at 1.74–1.94 Å
   P: 4 O at 1.50–1.59 Å
   O: 1 P at 1.50–1.59 Å, 1 Cr at 1.74–1.94 Å